## Relaxed crystal structures (calculated, from a machine-learned potential, ±5 kJ/mol per atom)

RbK2BiSe3
Space group P2_13 (No. 198), 28 atoms in the conventional cell
Cell: a = 9.795 Å
K ×4 at 0.6797 0.1797 0.3203; neighbours 6 Se at 3.27–3.42 Å
K ×4 at 0.1857 0.6857 0.8143; neighbours 6 Se at 3.28–3.41 Å
Rb ×4 at 0.4271 0.9271 0.5729; neighbours 6 Se at 3.50–3.56 Å
Bi ×4 at 0.9659 0.4659 0.0341; neighbours 3 Se at 2.66 Å
Se ×12 at 0.5020 0.2745 0.6053; neighbours 1 Bi at 2.66 Å, 4 K at 3.27–3.42 Å, 2 Rb at 3.50–3.56 Å
Volume 234.9 Å³ per formula unit, formation energy -731 kJ/mol

MnTc2Sb
Space group I-4m2 (No. 119), 8 atoms in the conventional cell
Cell: a = 3.893 Å, c = 8.060 Å
Mn ×2 at 0.5000 0.0000 0.2500; neighbours 8 Tc at 2.75–2.80 Å, 4 Sb at 2.80 Å
Tc ×2 at 0.5000 0.5000 0.5000; neighbours 4 Sb at 2.75 Å, 4 Tc at 2.80 Å, 4 Mn at 2.80 Å
Tc ×2 at 0.0000 0.5000 0.2500; neighbours 4 Mn at 2.75 Å, 4 Sb at 2.80 Å, 4 Tc at 2.80 Å
Sb ×2 at 0.0000 0.0000 0.5000; neighbours 8 Tc at 2.75–2.80 Å, 4 Mn at 2.80 Å
Volume 61.1 Å³ per formula unit, formation energy 29 kJ/mol

MgFe4As2O11
Space group P1 (No. 1), 18 atoms in the conventional cell
Cell: a = 5.266 Å, b = 6.346 Å, c = 7.235 Å, α = 67.39 °, β = 73.73 °, γ = 84.53 °
Mg ×1 at 0.3098 0.0447 0.7412; neighbours 5 O at 1.91–2.20 Å
Fe ×1 at 0.8533 0.7431 0.0488; neighbours 5 O at 1.92–2.30 Å
Fe ×1 at 0.9777 0.2515 0.0872; neighbours 5 O at 1.84–2.14 Å
Fe ×1 at 0.6548 0.6210 0.7102; neighbours 5 O at 1.97–2.13 Å
Fe ×1 at 0.3959 0.3914 0.2229; neighbours 6 O at 1.86–2.26 Å
As ×1 at 0.2630 0.8156 0.3915; neighbours 4 O at 1.66–1.70 Å
As ×1 at 0.8052 0.1896 0.5786; neighbours 4 O at 1.67–1.71 Å
O ×1 at 0.1511 0.5167 0.0684; neighbours 3 Fe at 1.86–2.02 Å
O ×1 at 0.7084 0.4663 0.9905; neighbours 4 Fe at 1.94–2.20 Å
O ×1 at 0.0147 0.0351 0.9702; neighbours 2 Fe at 1.84–1.92 Å, 1 Mg at 1.91 Å
O ×1 at 0.7238 0.2016 0.3632; neighbours 1 As at 1.70 Å, 2 Fe at 1.99–2.26 Å
O ×1 at 0.3408 0.8044 0.6065; neighbours 1 As at 1.69 Å, 1 Fe at 2.08 Å, 1 Mg at 2.08 Å
O ×1 at 0.1233 0.2556 0.5295; neighbours 1 As at 1.67 Å, 1 Mg at 2.03 Å, 1 Fe at 2.17 Å
O ×1 at 0.4815 0.6647 0.2704; neighbours 1 As at 1.70 Å, 2 Fe at 2.01–2.11 Å
O ×1 at 0.5599 0.3348 0.6793; neighbours 1 As at 1.68 Å, 1 Fe at 2.04 Å, 1 Mg at 2.20 Å
O ×1 at 0.2962 0.0912 0.2203; neighbours 1 As at 1.70 Å, 2 Fe at 2.03–2.14 Å
O ×1 at 0.7026 0.9241 0.7583; neighbours 1 As at 1.71 Å, 2 Fe at 2.13–2.30 Å, 1 Mg at 2.16 Å
O ×1 at 0.9579 0.7216 0.4430; neighbours 1 As at 1.66 Å, 1 Fe at 2.05 Å
Volume 214.3 Å³ per formula unit, formation energy -2933 kJ/mol

MgCd2Mn3O8
Space group Cm (No. 8), 28 atoms in the conventional cell
Cell: a = 10.712 Å, b = 5.982 Å, c = 5.280 Å, β = 94.06 °
Mg ×2 at 0.1865 0.0000 0.8737; neighbours 4 O at 1.90–2.02 Å
Mn ×2 at 0.4873 0.5000 0.4868; neighbours 6 O at 1.88–2.01 Å
Mn ×4 at 0.4698 0.2480 0.0016; neighbours 6 O at 1.92–2.31 Å
Cd ×2 at 0.2117 0.5000 0.4752; neighbours 6 O at 2.27–2.48 Å
Cd ×2 at 0.4365 0.0000 0.5050; neighbours 6 O at 2.10–2.44 Å
O ×2 at 0.3643 0.0000 0.8807; neighbours 1 Mg at 1.90 Å, 2 Mn at 1.95 Å, 1 Cd at 2.18 Å
O ×2 at 0.0641 0.5000 0.1450; neighbours 2 Mn at 1.92 Å, 2 Cd at 2.27–2.42 Å
O ×2 at 0.3944 0.5000 0.7928; neighbours 3 Mn at 1.96–2.00 Å, 1 Cd at 2.48 Å
O ×2 at 0.0709 0.0000 0.1589; neighbours 3 Mn at 2.00 Å, 1 Mg at 2.02 Å
O ×4 at 0.0917 0.2252 0.6596; neighbours 2 Mn at 1.94–2.31 Å, 1 Mg at 1.99 Å, 2 Cd at 2.34–2.44 Å
O ×4 at 0.3724 0.7024 0.3298; neighbours 2 Mn at 1.88–2.11 Å, 2 Cd at 2.10–2.28 Å
Volume 168.7 Å³ per formula unit, formation energy -2485 kJ/mol

TlSr2Ni2Pr2O9
Space group Imm2 (No. 44), 32 atoms in the conventional cell
Cell: a = 3.777 Å, b = 29.324 Å, c = 3.787 Å
Sr ×4 at 0.0000 0.5844 0.9893; neighbours 9 O at 2.49–2.76 Å
Pr ×4 at 0.0000 0.7021 0.9916; neighbours 9 O at 2.30–2.72 Å
Tl ×2 at 0.0000 0.0000 0.9221; neighbours 6 O at 2.09–3.09 Å
Ni ×4 at 0.5000 0.6460 0.4920; neighbours 6 O at 1.89–2.22 Å
O ×4 at 0.5000 0.7193 0.4920; neighbours 1 Ni at 2.15 Å, 5 Pr at 2.30–2.72 Å
O ×4 at 0.0000 0.6486 0.4908; neighbours 2 Ni at 1.89 Å, 2 Pr at 2.46 Å, 2 Sr at 2.67 Å
O ×4 at 0.5000 0.6485 0.9921; neighbours 2 Ni at 1.89 Å, 2 Pr at 2.46 Å, 2 Sr at 2.66 Å
O ×2 at 0.0000 0.5000 0.0689; neighbours 4 Tl at 2.31–3.09 Å, 2 Sr at 2.49 Å
O ×4 at 0.5000 0.5702 0.5104; neighbours 1 Tl at 2.09 Å, 1 Ni at 2.22 Å, 4 Sr at 2.65–2.76 Å
Volume 209.7 Å³ per formula unit, formation energy -3791 kJ/mol

Rb6O
Space group P6_3/m (No. 176), 28 atoms in the conventional cell
Cell: a = 8.326 Å, c = 30.099 Å
Rb ×12 at 0.3865 0.0671 0.6383; neighbours 1 O at 2.69 Å, 9 Rb at 3.94–5.18 Å
Rb ×6 at 0.4267 0.3446 0.7500; neighbours 2 O at 2.81 Å, 6 Rb at 3.54–4.01 Å
Rb ×2 at 0.0000 0.0000 0.5000; neighbours 12 Rb at 4.83–5.12 Å
Rb ×4 at 0.6667 0.3333 0.4838; neighbours 12 Rb at 4.83–5.18 Å
O ×4 at 0.6667 0.3333 0.6861; neighbours 6 Rb at 2.69–2.81 Å
Volume 451.7 Å³ per formula unit, formation energy -330 kJ/mol

GaN
Space group P1 (No. 1), 100 atoms in the conventional cell
Cell: a = 11.027 Å, b = 11.215 Å, c = 11.483 Å, α = 89.52 °, β = 83.39 °, γ = 88.97 °
Ga: neighbours 0 to 5 N at 1.83–2.39 Å, 0 to 1 Ga at 2.35–2.74 Å
N: neighbours 0 to 2 N at 1.10–1.48 Å, 0 to 4 Ga at 1.83–2.39 Å
Volume 28.2 Å³ per formula unit, formation energy 23 kJ/mol

Sm3Sb4Se9
Space group P2_1/c (No. 14), 64 atoms in the conventional cell
Cell: a = 4.037 Å, b = 16.519 Å, c = 25.077 Å, β = 99.15 °
Sm ×4 at 0.6934 0.1303 0.4374; neighbours 8 Se at 2.97–3.34 Å
Sm ×4 at 0.5686 0.3188 0.3189; neighbours 8 Se at 2.96–3.15 Å
Sm ×4 at 0.5141 0.0382 0.2662; neighbours 8 Se at 2.95–3.29 Å
Sb ×4 at 0.3612 0.1446 0.9979; neighbours 4 Se at 2.59–3.10 Å
Sb ×4 at 0.7262 0.4569 0.5884; neighbours 3 Se at 2.61–3.06 Å
Sb ×4 at 0.8395 0.1017 0.5996; neighbours 4 Se at 2.64–3.00 Å
Sb ×4 at 0.8597 0.2618 0.6702; neighbours 5 Se at 2.59–3.01 Å
Se ×4 at 0.1553 0.2526 0.8969; neighbours 4 Sm at 2.97–3.06 Å, 1 Sb at 3.10 Å
Se ×4 at 0.1138 0.4536 0.8610; neighbours 1 Sb at 2.64 Å, 4 Sm at 3.08–3.11 Å
Se ×4 at 0.0477 0.0549 0.7946; neighbours 4 Sm at 2.95–2.97 Å
Se ×4 at 0.0122 0.3056 0.7703; neighbours 1 Sb at 2.59 Å, 4 Sm at 3.10–3.29 Å
Se ×4 at 0.7077 0.4250 0.4244; neighbours 3 Sb at 2.61–3.06 Å, 1 Sm at 3.15 Å
Se ×4 at 0.2770 0.4440 0.0315; neighbours 2 Sb at 2.72–2.75 Å, 3 Sm at 3.17–3.34 Å
Se ×4 at 0.8224 0.2486 0.5286; neighbours 3 Sb at 2.59–3.00 Å, 1 Sm at 2.99 Å
Se ×4 at 0.4291 0.3570 0.1942; neighbours 2 Sb at 2.75–3.01 Å, 2 Sm at 3.15 Å
Se ×4 at 0.3885 0.1203 0.1571; neighbours 3 Sb at 2.68–2.95 Å, 1 Sm at 3.02 Å
Volume 412.8 Å³ per formula unit, formation energy -1609 kJ/mol


## Crystal structures of Rb3BiF6 (±1.5 kcal/mol)

a) R3m, 318.1 Å³ per formula unit, energy above the lowest 11.8 kcal/mol; a = 11.295 Å, c = 8.638 Å
   Rb: 6 F at 2.77–2.99 Å
   Bi: 6 F at 2.17–2.30 Å
   F: 1 Bi at 2.17–2.30 Å, 3 Rb at 2.77–2.99 Å
b) P1, 318.1 Å³ per formula unit, energy above the lowest 11.8 kcal/mol; a = 7.125 Å, b = 7.129 Å, c = 7.133 Å, α = 104.3 °, β = 105.3 °, γ = 104.9 °
   Rb: 6 F at 2.76–3.04 Å
   Bi: 6 F at 2.16–2.31 Å
   F: 1 Bi at 2.16–2.31 Å, 3 Rb at 2.76–3.04 Å
c) Fm-3m, 225.7 Å³ per formula unit, energy above the lowest 0.0 kcal/mol; a = 9.664 Å
   Rb: 6 to 12 F at 2.60–3.42 Å
   Bi: 6 F at 2.23 Å
   F: 1 Bi at 2.23 Å, 5 Rb at 2.60–3.42 Å


## Crystal structures of RbMg14Bi (±7 meV/atom)

1) P-6m2, 404.2 Å³ per formula unit, energy above the lowest 35 meV/atom; a = 6.618 Å, c = 10.655 Å
   Rb: 12 Mg at 3.31–3.44 Å
   Mg: 10 to 12 Mg at 3.16–3.46 Å, 0 to 2 Rb at 3.31–3.44 Å, 0 to 2 Bi at 3.22–3.31 Å
   Bi: 12 Mg at 3.22–3.31 Å
2) Amm2, 400.3 Å³ per formula unit, energy above the lowest 0 meV/atom; a = 10.568 Å, b = 6.595 Å, c = 11.489 Å
   Rb: 2 Bi at 3.30 Å, 10 Mg at 3.31–3.45 Å
   Mg: 8 to 12 Mg at 3.11–3.41 Å, 0 to 2 Bi at 3.15–3.47 Å, 0 to 2 Rb at 3.31–3.45 Å
   Bi: 10 Mg at 3.15–3.47 Å, 2 Rb at 3.30 Å